Relaxed crystal structures (calculated, ±0.05 eV/atom)

RbMg14C
Space group P1 (No. 1), 16 atoms in the conventional cell
Cell: a = 6.279 Å, b = 6.399 Å, c = 9.617 Å, α = 85.83 °, β = 85.98 °, γ = 87.01 °
Rb ×1; neighbours 16 Mg at 3.43–4.31 Å
Mg ×1; neighbours 11 Mg at 3.03–3.50 Å, 1 Rb at 3.91 Å
Mg ×1; neighbours 1 C at 2.20 Å, 10 Mg at 2.93–3.28 Å
Mg ×1; neighbours 8 Mg at 2.95–3.34 Å, 2 Rb at 3.43–3.56 Å
Mg ×1; neighbours 1 C at 2.24 Å, 11 Mg at 3.06–3.30 Å, 1 Rb at 4.31 Å
Mg ×1; neighbours 8 Mg at 2.93–3.40 Å, 2 Rb at 3.43–3.66 Å
Mg ×1; neighbours 1 C at 2.22 Å, 11 Mg at 3.10–3.38 Å, 1 Rb at 4.22 Å
Mg ×1; neighbours 1 C at 2.20 Å, 9 Mg at 2.93–3.52 Å, 2 Rb at 3.46–3.63 Å
Mg ×1; neighbours 11 Mg at 3.03–3.42 Å, 1 Rb at 3.80 Å
Mg ×1; neighbours 9 Mg at 2.97–3.52 Å, 2 Rb at 3.49–3.71 Å
Mg ×1; neighbours 11 Mg at 3.06–3.38 Å, 1 Rb at 4.27 Å
Mg ×1; neighbours 1 C at 2.20 Å, 11 Mg at 3.10–3.42 Å, 1 Rb at 3.93 Å
Mg ×1; neighbours 1 C at 2.24 Å, 11 Mg at 3.04–3.40 Å, 1 Rb at 4.27 Å
Mg ×1; neighbours 10 Mg at 3.05–3.32 Å, 1 Rb at 3.86 Å
Mg ×1; neighbours 11 Mg at 2.93–3.50 Å
C ×1; neighbours 6 Mg at 2.20–2.24 Å
Volume 384.0 Å³ per formula unit, formation energy 0.147 eV/atom

---

RbMg14C
Space group P1 (No. 1), 16 atoms in the conventional cell
Cell: a = 6.093 Å, b = 6.098 Å, c = 11.697 Å, α = 79.77 °, β = 87.64 °, γ = 62.56 °
Rb ×1; neighbours 14 Mg at 3.44–4.08 Å, 2 C at 3.53–3.55 Å
Mg ×1; neighbours 12 Mg at 3.12–3.46 Å
Mg ×1; neighbours 12 Mg at 3.07–3.35 Å
Mg ×1; neighbours 1 C at 2.20 Å, 6 Mg at 2.98–3.40 Å, 3 Rb at 3.51–3.74 Å
Mg ×1; neighbours 12 Mg at 3.08–3.34 Å
Mg ×1; neighbours 1 C at 2.12 Å, 6 Mg at 3.04–3.33 Å, 3 Rb at 3.56–3.58 Å
Mg ×1; neighbours 12 Mg at 3.07–3.34 Å
Mg ×1; neighbours 10 Mg at 3.06–3.37 Å, 2 Rb at 3.77–4.08 Å
Mg ×1; neighbours 1 C at 2.18 Å, 11 Mg at 2.98–3.35 Å
Mg ×1; neighbours 10 Mg at 3.07–3.25 Å, 1 Rb at 3.53 Å
Mg ×1; neighbours 1 C at 2.20 Å, 10 Mg at 3.01–3.38 Å, 1 Rb at 3.44 Å
Mg ×1; neighbours 11 Mg at 3.12–3.46 Å
Mg ×1; neighbours 1 C at 2.20 Å, 10 Mg at 3.01–3.40 Å, 1 Rb at 3.44 Å
Mg ×1; neighbours 10 Mg at 3.04–3.34 Å, 2 Rb at 3.77–4.06 Å
Mg ×1; neighbours 10 Mg at 3.07–3.30 Å, 1 Rb at 3.76 Å
C ×1; neighbours 5 Mg at 2.12–2.20 Å, 2 Rb at 3.53–3.55 Å
Volume 379.2 Å³ per formula unit, formation energy 0.142 eV/atom

---

Mg6CSb
Space group Pm (No. 6), 8 atoms in the conventional cell
Cell: a = 6.311 Å, b = 4.322 Å, c = 6.711 Å, β = 108.42 °
Mg ×1; neighbours 1 C at 2.20 Å, 2 Sb at 2.98 Å, 7 Mg at 3.00–3.38 Å
Mg ×1; neighbours 1 C at 2.21 Å, 2 Sb at 2.90 Å, 8 Mg at 3.03–3.50 Å
Mg ×1; neighbours 1 C at 2.28 Å, 9 Mg at 2.99–3.50 Å
Mg ×1; neighbours 1 C at 2.20 Å, 6 Mg at 3.00–3.33 Å, 2 Sb at 3.01 Å
Mg ×1; neighbours 2 C at 2.17 Å, 10 Mg at 3.01–3.50 Å
Mg ×1; neighbours 1 Sb at 2.92 Å, 8 Mg at 2.99–3.50 Å
Sb ×1; neighbours 7 Mg at 2.90–3.01 Å
C ×1; neighbours 6 Mg at 2.17–2.28 Å
Volume 173.7 Å³ per formula unit, formation energy 0.040 eV/atom